Relaxed crystal structures (calculated, machine-learned potential, ±0.05 eV/atom)

### SbCl6O3
Space group P-1 (No. 2), 40 atoms in the conventional cell
Cell: a = 7.102 Å, b = 11.280 Å, c = 12.219 Å, α = 90.10 °, β = 92.53 °, γ = 90.07 °
Sb ×2 at 0.6721 0.6197 0.3106; neighbours 6 Cl at 2.31–2.51 Å
Sb ×2 at 0.3273 0.1189 0.1892; neighbours 6 Cl at 2.31–2.51 Å
Cl ×2 at 0.6575 0.7092 0.4818; neighbours 1 Sb at 2.33 Å
Cl ×2 at 0.3428 0.2082 0.0183; neighbours 1 Sb at 2.33 Å
Cl ×2 at 0.3589 0.5277 0.3469; neighbours 1 Sb at 2.51 Å
Cl ×2 at 0.6423 0.0290 0.1542; neighbours 1 Sb at 2.51 Å
Cl ×2 at 0.8566 0.4674 0.3811; neighbours 1 Sb at 2.31 Å
Cl ×2 at 0.1456 0.9653 0.1176; neighbours 1 Sb at 2.31 Å
Cl ×2 at 0.6486 0.5310 0.1389; neighbours 1 Sb at 2.32 Å
Cl ×2 at 0.3496 0.0304 0.3607; neighbours 1 Sb at 2.32 Å
Cl ×2 at 0.8878 0.7582 0.2561; neighbours 1 Sb at 2.31 Å
Cl ×2 at 0.1092 0.2561 0.2430; neighbours 1 Sb at 2.31 Å
Cl ×2 at 0.3860 0.7352 0.2545; neighbours 1 Sb at 2.49 Å
Cl ×2 at 0.6113 0.2364 0.2468; neighbours 1 Sb at 2.49 Å
O ×2 at 0.1500 0.5447 0.0884; neighbours 1 O at 1.27 Å
O ×2 at 0.8481 0.0459 0.4133; neighbours 1 O at 1.27 Å
O ×2 at 0.0783 0.6352 0.0412; neighbours 2 O at 1.27 Å
O ×2 at 0.9232 0.1360 0.4598; neighbours 2 O at 1.27 Å
O ×2 at 0.1902 0.7044 0.9947; neighbours 1 O at 1.27 Å
O ×2 at 0.8138 0.2074 0.5058; neighbours 1 O at 1.27 Å
Volume 244.5 Å³ per formula unit, formation energy −0.260 eV/atom

### K2Sn
Space group Fm-3m (No. 225), 12 atoms in the conventional cell
Cell: a = 8.504 Å
K ×8 at 0.2500 0.7500 0.7500; neighbours 4 Sn at 3.68 Å, 6 K at 4.25 Å
Sn ×4 at 0.0000 0.5000 0.5000; neighbours 8 K at 3.68 Å
Volume 153.7 Å³ per formula unit, formation energy 0.098 eV/atom
Same arrangement of atoms: Rh2As, Rb2Te, Ca2Rh, Mg2Pb

### CrWSi
Space group Amm2 (No. 38), 24 atoms in the conventional cell
Cell: a = 7.605 Å, b = 4.802 Å, c = 8.449 Å
Cr ×4 at 0.7499 0.5000 0.4989; neighbours 4 Si at 2.37–2.40 Å, 2 Cr at 2.37 Å, 6 W at 2.83–2.87 Å
Cr ×4 at 0.0000 0.7580 0.4173; neighbours 4 Cr at 2.32–2.48 Å, 2 Si at 2.37–2.49 Å, 6 W at 2.81–2.85 Å
Si ×2 at 0.0000 0.0000 0.1726; neighbours 6 Cr at 2.37–2.49 Å, 6 W at 2.79 Å
Si ×4 at 0.5000 0.7464 0.0837; neighbours 4 Si at 2.37–2.46 Å, 2 Cr at 2.37 Å, 6 W at 2.72–2.79 Å
Si ×2 at 0.5000 0.5000 0.3303; neighbours 2 Cr at 2.37 Å, 4 Si at 2.40–2.46 Å, 6 W at 2.72–2.76 Å
W ×4 at 0.8084 0.5000 0.1672; neighbours 5 Si at 2.72–2.81 Å, 7 Cr at 2.82–2.85 Å, 4 W at 2.91–3.00 Å
W ×4 at 0.6779 0.0000 0.3318; neighbours 4 W at 2.71–3.00 Å, 7 Si at 2.76–2.79 Å, 5 Cr at 2.81–2.87 Å
Volume 38.6 Å³ per formula unit, formation energy −0.053 eV/atom

### Li3Cr2As3O12
Space group Ia-3d (No. 230), 160 atoms in the conventional cell
Cell: a = 11.874 Å
Li ×24 at 0.3750 0.0000 0.7500; neighbours 8 O at 2.30–2.41 Å
Cr ×16 at 0.7500 0.2500 0.2500; neighbours 6 O at 1.97 Å
As ×24 at 0.7500 0.3750 0.5000; neighbours 4 O at 1.68 Å
O ×96 at 0.2151 0.0966 0.8016; neighbours 1 As at 1.68 Å, 1 Cr at 1.97 Å, 2 Li at 2.30–2.41 Å
Volume 209.3 Å³ per formula unit, formation energy −1.982 eV/atom
Same arrangement of atoms: Li3Co2Ge3O12, Zn3Cr2Si3O12, Cd3Fe2Ge3O12, Mg3Co2Ge3O12

### Li2VH12P4O18
Space group P2_1/m (No. 11), 74 atoms in the conventional cell
Cell: a = 7.801 Å, b = 11.502 Å, c = 8.840 Å, β = 115.64 °
Li ×2 at 0.0067 0.2500 0.4383; neighbours 4 O at 1.97–2.24 Å
Li ×2 at 0.8277 0.7500 0.0888; neighbours 4 O at 1.98–2.21 Å
V ×2 at 0.2528 0.2500 0.2523; neighbours 6 O at 2.11–2.18 Å
P ×4 at 0.1629 0.5048 0.3644; neighbours 4 O at 1.49–1.61 Å
P ×4 at 0.6377 0.4980 0.8510; neighbours 4 O at 1.50–1.60 Å
H ×4 at 0.7304 0.1839 0.1617; neighbours 1 O at 0.97 Å
H ×4 at 0.8946 0.5021 0.1390; neighbours 1 O at 1.00 Å
H ×4 at 0.9108 0.1828 0.9994; neighbours 1 O at 0.98 Å
H ×4 at 0.2995 0.1827 0.7202; neighbours 1 O at 0.97 Å
H ×4 at 0.3362 0.5095 0.6886; neighbours 1 O at 1.01 Å
H ×4 at 0.3909 0.8159 0.5439; neighbours 1 O at 0.97 Å
O ×4 at 0.9802 0.5590 0.2238; neighbours 1 H at 1.00 Å, 1 P at 1.56 Å
O ×2 at 0.2193 0.2500 0.7076; neighbours 2 H at 0.97 Å, 2 Li at 1.99–2.24 Å
O ×2 at 0.2379 0.7500 0.7636; neighbours 2 H at 0.97 Å, 1 Li at 1.97 Å
O ×4 at 0.2120 0.5710 0.5229; neighbours 1 P at 1.49 Å
O ×4 at 0.1478 0.1252 0.3695; neighbours 1 P at 1.50 Å, 1 Li at 2.05 Å, 1 V at 2.13 Å
O ×2 at 0.9948 0.2500 0.0166; neighbours 2 H at 0.98 Å, 1 Li at 1.98 Å, 1 V at 2.18 Å
O ×4 at 0.4247 0.4647 0.7916; neighbours 1 H at 1.01 Å, 1 P at 1.56 Å
O ×4 at 0.3301 0.5345 0.3107; neighbours 2 P at 1.60 Å
O ×4 at 0.7571 0.0793 0.9942; neighbours 1 P at 1.50 Å
O ×4 at 0.6738 0.6256 0.8848; neighbours 1 P at 1.50 Å, 1 V at 2.11 Å, 1 Li at 2.21 Å
O ×2 at 0.4697 0.7500 0.5448; neighbours 2 H at 0.97 Å, 1 V at 2.13 Å
Volume 357.6 Å³ per formula unit, formation energy −1.846 eV/atom

### Ca4Co5Te3O18
Space group C2/c (No. 15), 120 atoms in the conventional cell
Cell: a = 15.554 Å, b = 8.856 Å, c = 10.838 Å, β = 90.24 °
Ca ×8 at 0.8128 0.0960 0.5335; neighbours 7 O at 2.19–2.58 Å
Ca ×8 at 0.9842 0.3384 0.4158; neighbours 7 O at 2.26–2.64 Å
Co ×8 at 0.8504 0.1475 0.2337; neighbours 5 O at 1.95–2.44 Å
Co ×8 at 0.6714 0.7918 0.5621; neighbours 5 O at 1.96–2.42 Å
Co ×4 at 0.0000 0.7594 0.2500; neighbours 4 O at 1.93 Å
Te ×8 at 0.8318 0.5195 0.1844; neighbours 6 O at 1.89–1.98 Å
Te ×4 at 0.0000 0.0000 0.5000; neighbours 6 O at 1.89–1.97 Å
O ×8 at 0.7677 0.6832 0.1210; neighbours 1 Te at 1.89 Å, 2 Ca at 2.22–2.29 Å, 1 Co at 2.44 Å
O ×8 at 0.9075 0.1374 0.0521; neighbours 1 Te at 1.97 Å, 2 Co at 2.16–2.21 Å, 2 Ca at 2.47–2.55 Å
O ×8 at 0.8982 0.3534 0.7964; neighbours 2 Co at 1.94–1.96 Å, 1 Te at 1.95 Å
O ×8 at 0.5746 0.4161 0.6234; neighbours 1 Te at 1.92 Å, 1 Co at 2.02 Å, 2 Ca at 2.45–2.47 Å
O ×8 at 0.9114 0.4806 0.5534; neighbours 1 Te at 1.89 Å, 2 Ca at 2.26–2.31 Å
O ×8 at 0.9542 0.8456 0.1002; neighbours 1 Te at 1.89 Å, 1 Co at 1.93 Å, 2 Ca at 2.37–2.62 Å
O ×8 at 0.7511 0.9722 0.6845; neighbours 1 Te at 1.92 Å, 2 Co at 1.95–2.42 Å, 1 Ca at 2.19 Å
O ×8 at 0.8937 0.3530 0.2523; neighbours 1 Te at 1.91 Å, 1 Co at 1.95 Å, 2 Ca at 2.26–2.64 Å
O ×8 at 0.7624 0.3782 0.0834; neighbours 1 Te at 1.98 Å, 2 Co at 2.04–2.08 Å, 1 Ca at 2.58 Å
Volume 373.2 Å³ per formula unit, formation energy −1.869 eV/atom